## Relaxed crystal structures (computed, from a machine-learned potential, ±0.05 eV/atom)

### Ba2AlW3O8
Space group Cm (No. 8), 28 atoms in the conventional cell
Cell: a = 5.358 Å, b = 5.780 Å, c = 12.080 Å, β = 90.07 °
Ba ×2 at 0.9994 0.5000 0.8062; neighbours 12 O at 2.71–3.08 Å
Ba ×2 at 0.0005 0.5000 0.1834; neighbours 12 O at 2.68–3.20 Å
Al ×2 at 0.9500 0.5000 0.4662; neighbours 2 O at 1.89 Å
W ×2 at 0.4927 0.5000 0.6056; neighbours 4 O at 2.02 Å, 1 W at 2.35 Å
W ×2 at 0.5009 0.5000 0.9997; neighbours 6 O at 1.88–1.97 Å
W ×2 at 0.4654 0.5000 0.4112; neighbours 4 O at 2.01–2.19 Å, 1 W at 2.35 Å
O ×4 at 0.7528 0.7429 0.6454; neighbours 2 W at 2.02 Å, 2 Ba at 2.74–2.80 Å
O ×4 at 0.7510 0.2509 0.0015; neighbours 2 W at 1.97 Å, 4 Ba at 2.95–3.08 Å
O ×2 at 0.4982 0.5000 0.8441; neighbours 1 W at 1.88 Å, 4 Ba at 2.71–2.93 Å
O ×4 at 0.7936 0.7064 0.3661; neighbours 1 Al at 1.89 Å, 2 W at 2.01–2.19 Å, 2 Ba at 2.74–3.20 Å
O ×2 at 0.4980 0.5000 0.1577; neighbours 1 W at 1.91 Å, 4 Ba at 2.68–2.91 Å
Volume 187.1 Å³ per formula unit, formation energy -2.219 eV/atom

### Ba6Y2Al4O15
Space group P2/c (No. 13), 54 atoms in the conventional cell
Cell: a = 7.809 Å, b = 5.876 Å, c = 18.258 Å, β = 91.58 °
Ba ×4 at 0.9989 0.7554 0.5816; neighbours 10 O at 2.50–3.19 Å
Ba ×4 at 0.5290 0.7485 0.5903; neighbours 10 O at 2.72–3.41 Å
Ba ×2 at 0.5000 0.7259 0.2500; neighbours 10 O at 2.67–3.60 Å
Ba ×2 at 0.0000 0.6785 0.2500; neighbours 8 O at 2.75–2.93 Å
Y ×4 at 0.7465 0.7488 0.4105; neighbours 6 O at 2.21–2.38 Å
Al ×4 at 0.7469 0.7473 0.0566; neighbours 4 O at 1.77 Å
Al ×4 at 0.7218 0.7678 0.7675; neighbours 4 O at 1.73–1.78 Å
O ×2 at 0.5000 0.2086 0.2500; neighbours 2 Al at 1.76 Å, 4 Ba at 2.84–3.04 Å
O ×4 at 0.7343 0.5019 0.5020; neighbours 1 Al at 1.77 Å, 1 Y at 2.22 Å, 4 Ba at 2.72–3.02 Å
O ×4 at 0.5558 0.7624 0.1071; neighbours 1 Al at 1.78 Å, 1 Y at 2.38 Å, 3 Ba at 2.67–3.02 Å
O ×4 at 0.7354 0.0165 0.4952; neighbours 1 Al at 1.78 Å, 1 Y at 2.21 Å, 4 Ba at 2.87–2.98 Å
O ×4 at 0.8087 0.3210 0.1864; neighbours 1 Al at 1.73 Å, 4 Ba at 2.50–3.60 Å
O ×4 at 0.7451 0.4536 0.3332; neighbours 1 Al at 1.78 Å, 1 Y at 2.24 Å, 4 Ba at 2.78–2.89 Å
O ×4 at 0.7723 0.9746 0.3115; neighbours 1 Al at 1.75 Å, 1 Y at 2.26 Å, 4 Ba at 2.75–3.41 Å
O ×4 at 0.9607 0.7535 0.0920; neighbours 1 Al at 1.77 Å, 1 Y at 2.29 Å, 4 Ba at 2.91–3.19 Å
Volume 418.7 Å³ per formula unit, formation energy -3.458 eV/atom

### Ba3Al2P4
Space group Pnma (No. 62), 36 atoms in the conventional cell
Cell: a = 7.239 Å, b = 11.511 Å, c = 11.519 Å
Ba ×8 at 0.0773 0.0779 0.8614; neighbours 6 P at 3.13–3.49 Å, 4 Al at 3.71–4.06 Å, 7 Ba at 3.83–4.73 Å
Ba ×4 at 0.0952 0.2500 0.2344; neighbours 6 P at 3.14–3.36 Å, 8 Ba at 3.64–4.73 Å, 2 Al at 3.77 Å
Al ×8 at 0.0583 0.1249 0.5364; neighbours 4 P at 2.37–2.44 Å, 1 Al at 2.88 Å, 5 Ba at 3.71–4.06 Å
P ×8 at 0.1551 0.5569 0.6130; neighbours 2 Al at 2.38–2.44 Å, 5 Ba at 3.19–3.49 Å
P ×4 at 0.3080 0.2500 0.4722; neighbours 2 Al at 2.43 Å, 4 Ba at 3.14–3.38 Å
P ×4 at 0.4088 0.2500 0.8301; neighbours 2 Al at 2.37 Å, 4 Ba at 3.13–3.21 Å
Volume 240.0 Å³ per formula unit, formation energy -1.168 eV/atom

### Ba5Al5Pb
Space group P-6m2 (No. 187), 11 atoms in the conventional cell
Cell: a = 6.032 Å, c = 11.075 Å
Ba ×2 at 0.6667 0.3333 0.2017; neighbours 6 Al at 3.68–3.73 Å, 7 Ba at 3.75–4.47 Å, 3 Pb at 4.14 Å
Ba ×2 at 0.0000 0.0000 0.3281; neighbours 9 Al at 3.48–3.57 Å, 1 Pb at 3.63 Å, 7 Ba at 3.75–5.03 Å
Ba ×1 at 0.3333 0.6667 0.0000; neighbours 3 Pb at 3.48 Å, 2 Al at 3.57 Å, 12 Ba at 4.14–5.03 Å
Al ×2 at 0.3333 0.6667 0.3222; neighbours 3 Al at 2.71 Å, 7 Ba at 3.48–3.73 Å
Al ×3 at 0.5118 0.0236 0.5000; neighbours 4 Al at 2.71–2.80 Å, 6 Ba at 3.57–3.68 Å
Pb ×1 at 0.0000 0.0000 0.0000; neighbours 11 Ba at 3.48–4.14 Å
Volume 349.0 Å³ per formula unit, formation energy -0.438 eV/atom